Lowest-energy products of mixtures of solids, 0 K (calculated, machine-learned potential)

FeCl2 + Ru: no products of lower energy found

Al2S3 + B2S3: no products of lower energy found


OsBr4 + HoBr3: no products of lower energy found
3 ReF7 + 7 Pr → 3 Re + 7 PrF3   −77.10 ± 0.6 eV


2 SmF3 + Mg ⟶ MgF2 + 2 SmF2   -104 ± 17 kJ/mol
AuCl3 + SbCl3: no products of lower energy found
Cs2Te + Tm: no products of lower energy found
2 HBr + Co ⟶ H2 + CoBr2   -91 ± 30 kJ/mol